## Crystal structures (calculated, from a machine-learned potential, ±0.03 eV/atom)

Pb2NdAl3O8
Space group Pn-3m (No. 224), 56 atoms in the conventional cell, origin choice 2
Cell: a = 9.490 Å
Nd ×4 at 0.0000 0.0000 0.0000; neighbours 8 O at 2.33–2.57 Å
Al ×12 at 0.7500 0.2500 0.5000; neighbours 4 O at 1.74 Å
Pb ×8 at 0.1172 0.3828 0.1172; neighbours 3 O at 2.31 Å
O ×24 at 0.0928 0.7636 0.0928; neighbours 2 Al at 1.74 Å, 1 Nd at 2.57 Å
O ×8 at 0.8585 0.6415 0.6415; neighbours 3 Pb at 2.31 Å, 1 Nd at 2.33 Å
Volume 213.6 Å³ per formula unit, formation energy -2.865 eV/atom
Same arrangement of atoms: Pb2EuAl3O8, Pb2SmAl3O8, Pb2GdAl3O8

SrNdAl3O7
Space group Cmm2 (No. 35), 48 atoms in the conventional cell
Cell: a = 11.053 Å, b = 11.064 Å, c = 5.157 Å
Sr ×4 at 0.5000 0.3387 0.4922; neighbours 8 O at 2.53–2.90 Å
Nd ×4 at 0.6623 0.0000 0.5104; neighbours 8 O at 2.31–2.86 Å
Al ×4 at 0.5000 0.1416 0.0395; neighbours 4 O at 1.74–1.75 Å
Al ×4 at 0.8546 0.0000 0.9617; neighbours 4 O at 1.72–1.77 Å
Al ×4 at 0.7500 0.2500 0.9977; neighbours 4 O at 1.75–1.76 Å
O ×4 at 0.5000 0.1298 0.7039; neighbours 1 Al at 1.74 Å, 2 Nd at 2.51 Å, 1 Sr at 2.56 Å
O ×4 at 0.8461 0.0000 0.2953; neighbours 1 Al at 1.72 Å, 1 Nd at 2.31 Å, 2 Sr at 2.67 Å
O ×2 at 0.0000 0.0000 0.8404; neighbours 2 Al at 1.72 Å, 2 Sr at 2.53 Å
O ×2 at 0.5000 0.0000 0.1923; neighbours 2 Al at 1.75 Å, 2 Nd at 2.43 Å
O ×8 at 0.6261 0.2079 0.1885; neighbours 2 Al at 1.75 Å, 1 Sr at 2.55 Å, 1 Nd at 2.86 Å
O ×8 at 0.7844 0.8766 0.8030; neighbours 2 Al at 1.76 Å, 1 Nd at 2.44 Å, 1 Sr at 2.90 Å
Volume 157.7 Å³ per formula unit, formation energy -3.564 eV/atom

Sr4Nd3Al5Ta2O21
Space group R-3m (No. 166), 105 atoms in the conventional cell
Cell: a = 5.387 Å, c = 46.322 Å
Sr ×6 at 0.0000 0.0000 0.8575; neighbours 12 O at 2.69–2.77 Å
Sr ×6 at 0.6667 0.3333 0.7585; neighbours 12 O at 2.66–2.81 Å
Nd ×6 at 0.0000 0.0000 0.7109; neighbours 12 O at 2.57–2.74 Å
Nd ×3 at 0.0000 0.0000 0.0000; neighbours 12 O at 2.61–2.69 Å
Ta ×6 at 0.3333 0.6667 0.8819; neighbours 6 O at 1.96 Å
Al ×3 at 0.6667 0.3333 0.8333; neighbours 6 O at 1.88 Å
Al ×6 at 0.3333 0.6667 0.7355; neighbours 6 O at 1.87–1.90 Å
Al ×6 at 0.6667 0.3333 0.6904; neighbours 6 O at 1.87–1.91 Å
O ×18 at 0.5033 0.0065 0.8572; neighbours 1 Al at 1.88 Å, 1 Ta at 1.96 Å, 4 Sr at 2.69–2.81 Å
O ×18 at 0.1683 0.3367 0.7593; neighbours 1 Al at 1.90 Å, 1 Ta at 1.96 Å, 3 Sr at 2.69–2.77 Å, 1 Nd at 2.74 Å
O ×18 at 0.4974 0.9949 0.7122; neighbours 2 Al at 1.87 Å, 3 Nd at 2.61–2.69 Å, 1 Sr at 2.66 Å
O ×9 at 0.8333 0.6667 0.6667; neighbours 2 Al at 1.91 Å, 4 Nd at 2.57–2.69 Å
Volume 388.1 Å³ per formula unit, formation energy -3.543 eV/atom

Sr3NdAl3TaO12
Space group P1 (No. 1), 40 atoms in the conventional cell
Cell: a = 5.384 Å, b = 9.411 Å, c = 9.429 Å, α = 109.66 °, β = 90.35 °, γ = 90.41 °
Sr ×1 at 0.5018 0.6190 0.1394; neighbours 12 O at 2.58–3.06 Å
Sr ×1 at 0.0054 0.1361 0.1414; neighbours 12 O at 2.54–2.95 Å
Sr ×1 at 0.5024 0.1389 0.6123; neighbours 12 O at 2.54–3.09 Å
Sr ×1 at 0.9986 0.3802 0.8683; neighbours 12 O at 2.58–3.09 Å
Sr ×1 at 0.9974 0.8781 0.3801; neighbours 12 O at 2.58–3.06 Å
Sr ×1 at 0.4999 0.3743 0.3809; neighbours 12 O at 2.56–2.83 Å
Nd ×1 at 0.9997 0.5991 0.6006; neighbours 12 O at 2.42–3.06 Å
Nd ×1 at 0.4975 0.8542 0.8550; neighbours 12 O at 2.37–2.97 Å
Ta ×1 at 0.9947 0.7490 0.0077; neighbours 6 O at 1.91–2.01 Å
Ta ×1 at 0.9948 0.0068 0.7485; neighbours 6 O at 1.91–2.01 Å
Al ×1 at 0.4983 0.2581 0.9940; neighbours 6 O at 1.84–2.02 Å
Al ×1 at 0.5007 0.7447 0.4917; neighbours 6 O at 1.85–1.99 Å
Al ×1 at 0.0039 0.2512 0.4922; neighbours 6 O at 1.86–1.96 Å
Al ×1 at 0.5006 0.4916 0.7445; neighbours 6 O at 1.85–1.99 Å
Al ×1 at 0.4989 0.0010 0.2645; neighbours 6 O at 1.85–2.05 Å
Al ×1 at 0.0048 0.4987 0.2578; neighbours 6 O at 1.85–1.95 Å
O ×1 at 0.2390 0.6324 0.8552; neighbours 1 Al at 1.99 Å, 1 Ta at 2.00 Å, 2 Nd at 2.50–2.64 Å, 2 Sr at 2.73–3.06 Å
O ×1 at 0.7601 0.1390 0.8807; neighbours 1 Al at 1.90 Å, 1 Ta at 1.92 Å, 3 Sr at 2.64–2.88 Å, 1 Nd at 2.96 Å
O ×1 at 0.7645 0.6297 0.3815; neighbours 2 Al at 1.88–1.90 Å, 1 Nd at 2.52 Å, 3 Sr at 2.65–2.78 Å
O ×1 at 0.2450 0.1236 0.3698; neighbours 2 Al at 1.86–1.89 Å, 4 Sr at 2.54–2.69 Å
O ×1 at 0.2762 0.8859 0.1011; neighbours 1 Al at 1.96 Å, 1 Ta at 1.98 Å, 1 Nd at 2.54 Å, 3 Sr at 2.70–3.06 Å
O ×1 at 0.7432 0.3776 0.1270; neighbours 2 Al at 1.89–1.95 Å, 4 Sr at 2.59–2.81 Å
O ×1 at 0.7249 0.8896 0.6244; neighbours 1 Al at 1.92 Å, 1 Ta at 1.95 Å, 2 Nd at 2.62–3.06 Å, 2 Sr at 2.68–2.71 Å
O ×1 at 0.2503 0.3868 0.6147; neighbours 2 Al at 1.85–1.92 Å, 1 Nd at 2.46 Å, 3 Sr at 2.56–2.77 Å
O ×1 at 0.9467 0.8684 0.8687; neighbours 2 Ta at 2.01 Å, 3 Nd at 2.42–2.97 Å, 1 Sr at 2.95 Å
O ×1 at 0.4767 0.3706 0.8682; neighbours 2 Al at 1.84–1.89 Å, 4 Sr at 2.58–2.83 Å
O ×1 at 0.4768 0.8679 0.3711; neighbours 2 Al at 1.85–1.88 Å, 4 Sr at 2.58–2.80 Å
O ×1 at 0.9881 0.3776 0.3770; neighbours 2 Al at 1.85 Å, 1 Nd at 2.42 Å, 3 Sr at 2.59–2.76 Å
O ×1 at 0.7566 0.8794 0.1369; neighbours 1 Ta at 1.92 Å, 1 Al at 1.95 Å, 3 Sr at 2.63–2.81 Å, 1 Nd at 2.93 Å
O ×1 at 0.2440 0.3702 0.1235; neighbours 2 Al at 1.91–1.93 Å, 4 Sr at 2.60–2.77 Å
O ×1 at 0.2373 0.8542 0.6322; neighbours 1 Ta at 1.99 Å, 1 Al at 1.99 Å, 2 Nd at 2.52–2.64 Å, 2 Sr at 2.77–3.09 Å
O ×1 at 0.7634 0.3820 0.6295; neighbours 2 Al at 1.88–1.96 Å, 1 Nd at 2.49 Å, 3 Sr at 2.58–2.71 Å
O ×1 at 0.0229 0.6256 0.1320; neighbours 1 Ta at 1.91 Å, 1 Al at 1.95 Å, 4 Sr at 2.58–2.81 Å
O ×1 at 0.5181 0.1260 0.1245; neighbours 2 Al at 2.02–2.05 Å, 3 Sr at 2.63–2.77 Å, 1 Nd at 2.94 Å
O ×1 at 0.5400 0.6376 0.6377; neighbours 2 Al at 1.97 Å, 3 Nd at 2.37–2.93 Å, 1 Sr at 2.83 Å
O ×1 at 0.0239 0.1317 0.6263; neighbours 1 Ta at 1.91 Å, 1 Al at 1.96 Å, 4 Sr at 2.58–2.81 Å
O ×1 at 0.7266 0.6232 0.8888; neighbours 1 Al at 1.92 Å, 1 Ta at 1.95 Å, 2 Nd at 2.62–3.04 Å, 2 Sr at 2.67 Å
O ×1 at 0.2764 0.1006 0.8857; neighbours 1 Al at 1.90 Å, 1 Ta at 1.98 Å, 1 Nd at 2.54 Å, 3 Sr at 2.75–3.09 Å
O ×1 at 0.2543 0.6128 0.3860; neighbours 2 Al at 1.85–1.87 Å, 1 Nd at 2.49 Å, 3 Sr at 2.60–2.88 Å
O ×1 at 0.7456 0.1264 0.3785; neighbours 2 Al at 1.85–1.89 Å, 4 Sr at 2.54–2.71 Å
Volume 224.9 Å³ per formula unit, formation energy -3.349 eV/atom